## Crystal structures (computed, ±0.03 eV per atom)

### SrCa2I6
Space group C2/c (No. 15), 36 atoms in the conventional cell
Cell: a = 8.175 Å, b = 14.356 Å, c = 12.364 Å, β = 93.16 °
Sr ×4 at 0.0000 0.9893 0.7500; neighbours 6 I at 3.30–3.34 Å
Ca ×8 at 0.4375 0.8584 0.4250; neighbours 6 I at 3.08–3.17 Å
I ×8 at 0.3580 0.9328 0.8772; neighbours 2 Ca at 3.08–3.12 Å, 1 Sr at 3.34 Å
I ×8 at 0.2546 0.6650 0.7987; neighbours 2 Ca at 3.12 Å, 1 Sr at 3.30 Å
I ×8 at 0.3912 0.6407 0.4537; neighbours 2 Ca at 3.15–3.17 Å, 1 Sr at 3.30 Å
Volume 362.2 Å³ per formula unit, formation energy -16.56 eV per formula unit

### SrCa2I6
Space group P2_1/c (No. 14), 36 atoms in the conventional cell
Cell: a = 8.868 Å, b = 7.150 Å, c = 24.090 Å, β = 99.25 °
Sr ×4 at 0.8907 0.4975 0.5848; neighbours 6 I at 3.23–3.27 Å
Ca ×4 at 0.7462 0.9838 0.7516; neighbours 6 I at 3.09–3.16 Å
Ca ×4 at 0.6000 0.4896 0.9154; neighbours 6 I at 3.10–3.13 Å
I ×4 at 0.0166 0.2445 0.8023; neighbours 2 Ca at 3.13–3.15 Å, 1 Sr at 3.24 Å
I ×4 at 0.8193 0.7419 0.8590; neighbours 2 Ca at 3.09–3.12 Å, 1 Sr at 3.27 Å
I ×4 at 0.8758 0.2562 0.9726; neighbours 1 Ca at 3.10 Å, 2 Sr at 3.24 Å
I ×4 at 0.6149 0.7546 0.5213; neighbours 2 Ca at 3.12 Å, 1 Sr at 3.24 Å
I ×4 at 0.6717 0.2275 0.6444; neighbours 2 Ca at 3.10 Å, 1 Sr at 3.23 Å
I ×4 at 0.4778 0.7367 0.6915; neighbours 3 Ca at 3.13–3.16 Å
Volume 376.9 Å³ per formula unit, formation energy -16.73 eV per formula unit

### Sr3CaI8
Space group I4/mmm (No. 139), 24 atoms in the conventional cell
Cell: a = 7.868 Å, c = 15.731 Å
Sr ×4 at 0.5000 0.0000 0.7500; neighbours 8 I at 3.42 Å
Sr ×2 at 0.0000 0.0000 0.5000; neighbours 8 I at 3.42 Å
Ca ×2 at 0.0000 0.0000 0.0000; neighbours 8 I at 3.36 Å
I ×16 at 0.2468 0.7532 0.8765; neighbours 1 Ca at 3.36 Å, 3 Sr at 3.42 Å
Volume 486.9 Å³ per formula unit, formation energy -22.30 eV per formula unit
Same arrangement of atoms: TbCe3O8, Na3PaF8, Na3UF8, BaSr3I8

### SrCaI4
Space group C2/c (No. 15), 24 atoms in the conventional cell
Cell: a = 9.932 Å, b = 16.081 Å, c = 7.740 Å, β = 128.35 °
Sr ×4 at 0.0000 0.6375 0.2500; neighbours 8 I at 3.27–3.63 Å
Ca ×4 at 0.5000 0.4228 0.7500; neighbours 6 I at 3.04–3.19 Å
I ×8 at 0.2349 0.4649 0.2487; neighbours 2 Ca at 3.13–3.19 Å, 2 Sr at 3.45–3.63 Å
I ×8 at 0.8508 0.7864 0.8585; neighbours 1 Ca at 3.04 Å, 2 Sr at 3.27–3.40 Å
Volume 242.4 Å³ per formula unit, formation energy -11.20 eV per formula unit

### Sr2CaI6
Space group P2_1/c (No. 14), 36 atoms in the conventional cell
Cell: a = 8.981 Å, b = 7.238 Å, c = 24.516 Å, β = 99.25 °
Sr ×4 at 0.2554 0.0163 0.7483; neighbours 6 I at 3.24–3.26 Å
Sr ×4 at 0.1137 0.5074 0.9180; neighbours 6 I at 3.23–3.27 Å
Ca ×4 at 0.3949 0.5018 0.5817; neighbours 6 I at 3.11–3.14 Å
I ×4 at 0.5319 0.2546 0.8145; neighbours 1 Ca at 3.12 Å, 2 Sr at 3.24 Å
I ×4 at 0.3398 0.7598 0.8583; neighbours 1 Ca at 3.13 Å, 2 Sr at 3.25 Å
I ×4 at 0.3861 0.2420 0.9766; neighbours 2 Ca at 3.11–3.14 Å, 1 Sr at 3.26 Å
I ×4 at 0.1239 0.7467 0.5287; neighbours 1 Ca at 3.12 Å, 2 Sr at 3.23–3.27 Å
I ×4 at 0.1697 0.2664 0.6374; neighbours 1 Ca at 3.12 Å, 2 Sr at 3.25–3.27 Å
I ×4 at 0.9747 0.7621 0.6927; neighbours 3 Sr at 3.23 Å
Volume 393.2 Å³ per formula unit, formation energy -17.06 eV per formula unit

### Sr2CaI6
Space group P2_1/c (No. 14), 18 atoms in the conventional cell
Cell: a = 7.564 Å, b = 8.242 Å, c = 13.211 Å, β = 120.59 °
Sr ×4 at 0.6793 0.6101 0.2322; neighbours 7 I at 3.27–3.71 Å
Ca ×2 at 0.0000 0.0000 0.5000; neighbours 6 I at 3.06–3.11 Å
I ×4 at 0.7515 0.3226 0.4263; neighbours 1 Ca at 3.11 Å, 2 Sr at 3.33 Å
I ×4 at 0.6059 0.8104 0.4366; neighbours 1 Ca at 3.08 Å, 3 Sr at 3.29–3.71 Å
I ×4 at 0.0987 0.4563 0.2538; neighbours 1 Ca at 3.06 Å, 2 Sr at 3.27–3.29 Å
Volume 354.5 Å³ per formula unit, formation energy -17.19 eV per formula unit